## Relaxed crystal structures (calculated, from a machine-learned potential, ±1.2 kcal/mol per atom)

### Rb16Er7Ti9P24O96
Space group P1 (No. 1), 152 atoms in the conventional cell
Cell: a = 10.123 Å, b = 10.139 Å, c = 20.279 Å, α = 89.88 °, β = 89.99 °, γ = 89.96 °
Rb: neighbours 14 to 15 O at 2.83–3.76 Å
Er: neighbours 6 O at 2.16–2.25 Å
Ti: neighbours 6 O at 1.87–2.14 Å
P: neighbours 4 O at 1.50–1.57 Å
O: neighbours 1 P at 1.50–1.57 Å, 0 to 1 Er at 2.16–2.25 Å, 1 to 3 Rb at 2.83–3.76 Å, 0 to 1 Ti at 1.87–2.14 Å
Volume 2081.4 Å³ per formula unit, formation energy -10382 kcal/mol

### LiPmIn2
Space group Fm-3m (No. 225), 16 atoms in the conventional cell
Cell: a = 7.251 Å
Li ×4 at 0.0000 0.0000 0.0000; neighbours 8 In at 3.14 Å, 6 Pm at 3.63 Å
Pm ×4 at 0.0000 0.5000 0.0000; neighbours 8 In at 3.14 Å, 6 Li at 3.63 Å
In ×8 at 0.2500 0.7500 0.7500; neighbours 4 Pm at 3.14 Å, 4 Li at 3.14 Å
Volume 95.3 Å³ per formula unit, formation energy -41 kcal/mol
Same arrangement of atoms: BaSrTl2, LaYHg2, Mg2YEr, CaTbHg2

### BaP2O5
Space group Fdd2 (No. 43), 64 atoms in the conventional cell
Cell: a = 6.703 Å, b = 23.152 Å, c = 6.816 Å
Ba ×8 at 0.7500 0.2500 0.5773; neighbours 11 O at 2.75–3.41 Å
P ×16 at 0.4996 0.5623 0.3666; neighbours 3 O at 1.50–1.69 Å
O ×8 at 0.7500 0.2500 0.9864; neighbours 2 P at 1.69 Å, 3 Ba at 2.79–3.41 Å
O ×16 at 0.5589 0.6866 0.7329; neighbours 1 P at 1.50 Å, 2 Ba at 2.75–3.05 Å
O ×16 at 0.6887 0.5623 0.4867; neighbours 1 P at 1.51 Å, 2 Ba at 2.76–3.01 Å
Volume 132.2 Å³ per formula unit, formation energy -416 kcal/mol

### KNaReH9
Space group Pnma (No. 62), 48 atoms in the conventional cell
Cell: a = 9.032 Å, b = 5.318 Å, c = 10.015 Å
K ×4 at 0.0325 0.7500 0.6724; neighbours 17 H at 2.72–3.40 Å
Na ×4 at 0.1337 0.7500 0.0743; neighbours 14 H at 2.36–2.97 Å
Re ×4 at 0.2684 0.7500 0.3819; neighbours 9 H at 1.66–1.70 Å
H ×8 at 0.4027 0.5275 0.3929; neighbours 1 Re at 1.70 Å, 2 Na at 2.36–2.42 Å, 1 K at 2.72 Å
H ×8 at 0.2146 0.5263 0.2720; neighbours 1 Re at 1.69 Å, 1 Na at 2.42 Å, 2 K at 2.73–2.89 Å
H ×8 at 0.1892 0.5180 0.4733; neighbours 1 Re at 1.69 Å, 1 Na at 2.37 Å, 2 K at 2.74–2.86 Å
H ×4 at 0.3743 0.7500 0.2465; neighbours 1 Re at 1.66 Å, 2 Na at 2.77–2.95 Å, 2 K at 2.89 Å
H ×4 at 0.3377 0.7500 0.5375; neighbours 1 Re at 1.68 Å, 3 Na at 2.70–2.90 Å, 2 K at 3.07–3.40 Å
H ×4 at 0.0848 0.7500 0.3671; neighbours 1 Re at 1.67 Å, 3 K at 2.89–3.09 Å, 1 Na at 2.97 Å
Volume 120.3 Å³ per formula unit, formation energy -64 kcal/mol